## Polymorphs of Mg6HfSiO8 (computed, ±7 meV/atom)

a) P1, 184.9 Å³ per formula unit, relative energy 73 meV/atom; a = 4.199 Å, b = 4.239 Å, c = 10.426 Å, α = 87.6 °, β = 86.6 °, γ = 87.8 °
   Hf: 6 O at 1.94–2.17 Å
   Mg: 4 to 6 O at 2.00–2.54 Å
   Si: 2 O at 1.70–1.73 Å
   O: 0 to 2 Hf at 1.94–2.17 Å, 2 to 6 Mg at 2.00–2.54 Å, 0 to 1 Si at 1.70–1.73 Å

b) C2, 163.7 Å³ per formula unit, relative energy 0 meV/atom; a = 6.111 Å, b = 5.833 Å, c = 9.211 Å, β = 94.2 °
   Hf: 6 O at 2.08–2.46 Å, 1 Si at 2.46 Å
   Mg: 5 to 6 O at 1.99–2.25 Å
   Si: 2 O at 1.68 Å, 1 Hf at 2.46 Å
   O: 1 to 6 Mg at 1.99–2.25 Å, 0 to 2 Hf at 2.08–2.46 Å, 0 to 1 Si at 1.68 Å

## Polymorphs of Mg6HfTiO8 (±2 kcal/mol)

1) P4/mmm, 160.2 Å³ per formula unit, energy above the lowest 36.7 kcal/mol
   Hf: 6 O at 2.16–2.17 Å
   Mg: 6 O at 2.08–2.23 Å
   Ti: 6 O at 2.14–2.16 Å
   O: 0 to 2 Ti at 2.14–2.16 Å, 4 to 6 Mg at 2.08–2.23 Å, 0 to 2 Hf at 2.16–2.17 Å
2) Pmm2, 156.5 Å³ per formula unit, energy above the lowest 0.0 kcal/mol
   Hf: 6 O at 2.13–2.25 Å
   Mg: 6 O at 2.06–2.23 Å
   Ti: 6 O at 2.13–2.26 Å
   O: 2 to 6 Mg at 2.06–2.23 Å, 0 to 2 Ti at 2.13–2.26 Å, 0 to 2 Hf at 2.13–2.25 Å

## Polymorphs of Mg6HfV (±5 kJ/mol)

a) Amm2, 169.2 Å³ per formula unit, energy above the lowest 27.2 kJ/mol
   Hf: 10 Mg at 3.05–3.16 Å, 2 V at 3.06 Å
   Mg: 8 Mg at 3.03–3.15 Å, 2 V at 3.12–3.19 Å, 2 Hf at 3.15 Å
   Mg: 8 Mg at 2.99–3.32 Å, 2 V at 3.06 Å, 2 Hf at 3.09 Å
   Mg: 10 Mg at 2.99–3.32 Å, 2 V at 3.02 Å
   Mg: 2 Hf at 3.05 Å, 10 Mg at 3.06–3.23 Å
   V: 10 Mg at 3.02–3.19 Å, 2 Hf at 3.06 Å

b) Amm2, 168.2 Å³ per formula unit, energy above the lowest 0.0 kJ/mol
   Hf: 2 V at 2.88 Å, 10 Mg at 3.04–3.30 Å
   Mg: 8 Mg at 3.01–3.18 Å, 2 V at 3.05–3.28 Å, 2 Hf at 3.11 Å
   Mg: 10 Mg at 3.05–3.18 Å, 2 V at 3.09 Å
   Mg: 8 Mg at 2.99–3.25 Å, 2 Hf at 3.04–3.30 Å, 2 V at 3.10 Å
   Mg: 10 Mg at 3.05–3.25 Å, 2 Hf at 3.09 Å
   V: 2 Hf at 2.88 Å, 10 Mg at 3.05–3.28 Å

## Polymorphs of Mg6HfWO8 (±10 kJ/mol)

A) P4/mmm, 162.4 Å³ per formula unit, relative energy 303.7 kJ/mol; a = 4.342 Å, c = 8.616 Å
   Hf: 6 O at 2.07–2.17 Å
   Mg: 6 O at 2.04–2.27 Å
   W: 6 O at 2.17–2.24 Å
   O: 0 to 2 Hf at 2.07–2.17 Å, 4 to 6 Mg at 2.04–2.27 Å, 0 to 2 W at 2.17–2.24 Å
B) Pm, 158.2 Å³ per formula unit, relative energy 0.0 kJ/mol; a = 4.353 Å, b = 4.208 Å, c = 8.638 Å, β = 91.4 °
   Hf: 6 O at 2.13–2.27 Å
   Mg: 6 O at 2.01–2.55 Å
   W: 6 O at 2.14–2.30 Å
   O: 2 to 6 Mg at 2.01–2.55 Å, 0 to 2 W at 2.14–2.30 Å, 0 to 2 Hf at 2.13–2.27 Å

## Polymorphs of Mg6HfZn (±5 kJ/mol)

A) Amm2, 167.4 Å³ per formula unit, relative energy 3.8 kJ/mol
   Hf: 10 Mg at 3.01–3.21 Å, 2 Zn at 3.04 Å
   Mg: 8 Mg at 3.02–3.14 Å, 1 Zn at 3.07 Å, 2 Hf at 3.16–3.21 Å
   Mg: 8 Mg at 2.98–3.32 Å, 2 Zn at 3.05 Å, 2 Hf at 3.07 Å
   Mg: 2 Zn at 3.00 Å, 10 Mg at 3.04–3.32 Å
   Mg: 2 Hf at 3.01 Å, 10 Mg at 3.04–3.20 Å
   Zn: 8 Mg at 3.00–3.07 Å, 2 Hf at 3.04 Å

B) Amm2, 168.7 Å³ per formula unit, relative energy 0.0 kJ/mol
   Hf: 2 Zn at 2.91 Å, 10 Mg at 3.08–3.26 Å
   Mg: 8 Mg at 3.03–3.21 Å, 1 Zn at 3.04 Å, 2 Hf at 3.08 Å
   Mg: 10 Mg at 3.02–3.21 Å, 2 Zn at 3.11 Å
   Mg: 8 Mg at 3.03–3.22 Å, 2 Hf at 3.09–3.26 Å, 2 Zn at 3.10 Å
   Mg: 10 Mg at 3.02–3.22 Å, 2 Hf at 3.11 Å
   Zn: 2 Hf at 2.91 Å, 8 Mg at 3.04–3.11 Å

## Polymorphs of Mg6LaC (±1.2 kcal/mol)

A) P1, 186.5 Å³ per formula unit, energy above the lowest 4.3 kcal/mol
   La: 1 C at 2.46 Å, 14 Mg at 3.30–4.05 Å
   Mg: 0 to 1 C at 2.17–2.26 Å, 7 to 9 Mg at 2.97–3.52 Å, 2 to 3 La at 3.30–4.05 Å
   C: 5 Mg at 2.17–2.26 Å, 1 La at 2.46 Å
B) Cm, 183.1 Å³ per formula unit, energy above the lowest 0.0 kcal/mol
   La: 2 C at 2.47–2.51 Å, 12 to 13 Mg at 3.17–4.27 Å, 2 La at 3.52 Å
   Mg: 0 to 2 C at 2.17–2.27 Å, 8 to 10 Mg at 2.95–3.52 Å, 1 to 3 La at 3.17–4.27 Å
   C: 4 Mg at 2.17–2.27 Å, 2 La at 2.47–2.51 Å